## Crystal structures of NaCr2FeO10 (calculated, ±9 kJ/mol)

A) C2/c, 179.6 Å³ per formula unit, energy above the lowest 4.6 kJ/mol; a = 13.809 Å, b = 5.298 Å, c = 10.281 Å, β = 107.2 °
   Na (0.500, 0.309, 0.750): 8 O at 2.42–2.89 Å
   Cr (0.894, 0.270, 0.532): 4 O at 1.60–1.73 Å
   Fe (0.750, 0.750, 0.500): 6 O at 1.66–1.93 Å
   O (0.818, 0.955, 0.077): 1 Cr at 1.73 Å, 1 Fe at 1.87 Å, 1 Na at 2.89 Å
   O (0.871, 0.562, 0.589): 1 Cr at 1.72 Å, 1 Fe at 1.93 Å, 1 Na at 2.42 Å
   O (0.877, 0.727, 0.872): 1 Cr at 1.60 Å, 1 Na at 2.43 Å
   O (0.509, 0.701, 0.610): 1 Cr at 1.60 Å, 1 Na at 2.55 Å
   O (0.713, 0.716, 0.639): 1 Fe at 1.66 Å

B) P-1, 179.1 Å³ per formula unit, energy above the lowest 0.0 kJ/mol; a = 5.262 Å, b = 5.421 Å, c = 7.407 Å, α = 69.9 °, β = 70.8 °, γ = 68.1 °
   Na (0.000, 0.500, 0.500): 6 O at 2.37–2.52 Å
   Cr (0.584, 0.066, 0.721): 4 O at 1.60–1.73 Å
   Fe (0.000, 0.000, 0.000): 6 O at 1.66–1.94 Å
   O (0.110, 0.721, 0.917): 1 Fe at 1.66 Å
   O (0.223, 0.181, 0.763): 1 Cr at 1.72 Å, 1 Fe at 1.94 Å, 1 Na at 2.41 Å
   O (0.305, 0.848, 0.120): 1 Cr at 1.73 Å, 1 Fe at 1.87 Å
   O (0.293, 0.777, 0.499): 1 Cr at 1.60 Å, 1 Na at 2.52 Å
   O (0.698, 0.742, 0.741): 1 Cr at 1.60 Å, 1 Na at 2.37 Å

## Crystal structures of NaCr2O4 (±5 kJ/mol)

1) Pnma, 67.6 Å³ per formula unit, relative energy 0.0 kJ/mol
   Na: 8 O at 2.30–2.53 Å
   Cr: 6 O at 1.86–1.97 Å
   Cr: 6 O at 1.95–2.03 Å
   O: 3 Cr at 1.86–1.96 Å, 2 Na at 2.47–2.53 Å
   O: 3 Cr at 1.90–1.97 Å, 2 Na at 2.36 Å
   O: 3 Cr at 1.95 Å, 2 Na at 2.30 Å
   O: 3 Cr at 1.94–2.03 Å, 2 Na at 2.53 Å

2) Pmmn, 80.2 Å³ per formula unit, relative energy 25.9 kJ/mol
   Na: 6 O at 2.38–2.47 Å
   Na: 6 O at 2.35–2.46 Å
   Cr: 6 O at 1.94–1.98 Å
   Cr: 6 O at 1.93 Å
   O: 3 Cr at 1.94–1.98 Å, 2 Na at 2.46 Å
   O: 3 Cr at 1.93 Å, 1 Na at 2.35 Å
   O: 3 Cr at 1.93–1.96 Å, 1 Na at 2.38 Å

3) C2/c, 75.7 Å³ per formula unit, relative energy 56.0 kJ/mol
   Na: 4 O at 2.12 Å
   Cr: 6 O at 1.89–1.98 Å
   Cr: 6 O at 1.99 Å
   O: 3 Cr at 1.89–2.00 Å, 1 Na at 2.12 Å
   O: 3 Cr at 1.92–2.00 Å, 1 Na at 2.12 Å

## Crystal structures of NaCr2S4 (±7 meV/atom)

a) P-1, 140.6 Å³ per formula unit, energy above the lowest 206 meV/atom; a = 6.611 Å, b = 8.127 Å, c = 10.674 Å, α = 81.2 °, β = 82.9 °, γ = 89.3 °
   Na: 5 to 6 S at 2.65–3.35 Å
   Cr: 4 to 6 S at 2.19–2.47 Å
   S: 0 to 1 S at 2.07 Å, 2 to 3 Cr at 2.19–2.47 Å, 1 to 2 Na at 2.65–3.35 Å
b) P2/m, 134.7 Å³ per formula unit, energy above the lowest 11 meV/atom; a = 5.770 Å, b = 3.423 Å, c = 6.822 Å, β = 90.5 °
   Na: 6 S at 2.83–2.85 Å
   Cr: 6 S at 2.37–2.38 Å
   S: 3 Cr at 2.37–2.38 Å, 1 to 2 Na at 2.83–2.85 Å
c) P-1, 133.7 Å³ per formula unit, energy above the lowest 0 meV/atom; a = 3.454 Å, b = 5.766 Å, c = 7.339 Å, α = 70.1 °, β = 76.9 °, γ = 88.0 °
   Na: 6 S at 2.81–2.90 Å
   Cr: 6 S at 2.33–2.42 Å
   S: 3 Cr at 2.33–2.42 Å, 1 to 2 Na at 2.81–2.90 Å
d) I4_1/amd, 129.5 Å³ per formula unit, energy above the lowest 117 meV/atom; a = 7.732 Å, c = 8.665 Å
   Na: 8 S at 2.58–3.42 Å
   Cr: 6 S at 2.37–2.43 Å
   S: 3 Cr at 2.37–2.43 Å, 2 Na at 2.58–3.42 Å

## Crystal structures of NaCr3O8 (±1.9 kcal/mol)

a) C2/m, 155.0 Å³ per formula unit, energy above the lowest 0.0 kcal/mol
   Na: 6 O at 2.38–2.43 Å
   Cr: 6 O at 1.95 Å
   Cr: 4 O at 1.60–1.69 Å
   O: 2 Cr at 1.64–1.95 Å
   O: 1 Cr at 1.60 Å, 1 Na at 2.43 Å
   O: 2 Cr at 1.69–1.96 Å, 1 Na at 2.38 Å

b) Pnnm, 152.4 Å³ per formula unit, energy above the lowest 5.5 kcal/mol
   Na: 6 O at 2.23–2.32 Å
   Cr: 6 O at 1.97–2.00 Å
   Cr: 4 O at 1.58–1.69 Å
   O: 2 Cr at 1.67–2.00 Å
   O: 1 Cr at 1.58 Å, 1 Na at 2.23 Å
   O: 2 Cr at 1.69–1.97 Å, 1 Na at 2.32 Å

## Crystal structures of NaCrF6 (±5 kJ/mol)

a) Pnma, 102.2 Å³ per formula unit, relative energy 0.0 kJ/mol
   Na: 7 F at 2.27–2.43 Å
   Cr: 6 F at 1.70–1.81 Å
   F: 1 Cr at 1.81 Å, 2 Na at 2.27–2.43 Å
   F: 1 Cr at 1.70 Å
   F: 1 Cr at 1.76 Å, 1 Na at 2.29 Å
   F: 1 Cr at 1.74 Å, 1 Na at 2.36 Å
b) R-3, 104.4 Å³ per formula unit, relative energy 7.6 kJ/mol
   Na: 6 F at 2.27 Å
   Cr: 6 F at 1.76 Å
   F: 1 Cr at 1.76 Å, 1 Na at 2.27 Å

## Crystal structures of NaCrN (±7 meV/atom)

a) P-1, 37.6 Å³ per formula unit, relative energy 0 meV/atom
   Na: 4 N at 2.50–2.59 Å
   Na: 4 N at 2.53–2.59 Å
   Cr: 3 N at 1.88–2.02 Å, 3 Cr at 2.39–2.53 Å
   Cr: 3 N at 1.88–2.02 Å, 3 Cr at 2.39–2.54 Å
   N: 3 Cr at 1.88–2.02 Å, 4 Na at 2.50–2.59 Å
   N: 3 Cr at 1.88–2.02 Å, 4 Na at 2.53–2.59 Å

b) P6_3mc, 43.5 Å³ per formula unit, relative energy 13 meV/atom
   Na: 3 N at 2.60 Å
   Cr: 3 N at 1.89 Å
   N: 3 Cr at 1.89 Å, 3 Na at 2.60 Å